## Crystal structures (computed, ±0.03 eV per atom)

### Sr15Al6O2F48
Space group C222 (No. 21), 284 atoms in the conventional cell
Cell: a = 7.442 Å, b = 12.475 Å, c = 41.894 Å
Sr ×4 at 0.5000 0.0000 0.5713; neighbours 8 F at 2.49–2.59 Å, 1 O at 2.99 Å
Sr ×4 at 0.5000 0.0000 0.2388; neighbours 8 F at 2.47–2.59 Å
Sr ×4 at 0.5000 0.0000 0.9053; neighbours 8 F at 2.48–2.58 Å
Sr ×4 at 0.5000 0.5000 0.4048; neighbours 8 F at 2.49–2.59 Å, 1 O at 3.01 Å
Sr ×4 at 0.5000 0.5000 0.0715; neighbours 8 F at 2.49–2.59 Å, 1 O at 3.00 Å
Sr ×4 at 0.5000 0.5000 0.7380; neighbours 8 F at 2.49–2.59 Å, 1 O at 2.98 Å
Sr ×4 at 0.2500 0.7500 0.5430; neighbours 8 F at 2.43–2.55 Å
Sr ×4 at 0.2500 0.7500 0.2095; neighbours 8 F at 2.46–2.56 Å
Sr ×4 at 0.2500 0.7500 0.8760; neighbours 8 F at 2.46–2.56 Å
Sr ×4 at 0.2500 0.7500 0.3764; neighbours 8 F at 2.44–2.55 Å
Sr ×4 at 0.2500 0.7500 0.0430; neighbours 8 F at 2.44–2.55 Å
Sr ×4 at 0.2500 0.7500 0.7095; neighbours 8 F at 2.44–2.55 Å
Sr ×2 at 0.5000 0.5000 0.5000; neighbours 8 F at 2.44–2.57 Å
Sr ×4 at 0.5000 0.5000 0.1668; neighbours 8 F at 2.44–2.58 Å
Sr ×4 at 0.5000 0.0000 0.3337; neighbours 8 F at 2.44–2.57 Å
Sr ×2 at 0.5000 0.0000 0.0000; neighbours 8 F at 2.44–2.57 Å
Al ×4 at 0.7500 0.7500 0.5403; neighbours 6 F at 1.78–1.81 Å
Al ×4 at 0.7500 0.7500 0.2070; neighbours 6 F at 1.78–1.82 Å
Al ×4 at 0.7500 0.7500 0.8736; neighbours 6 F at 1.78–1.82 Å
Al ×4 at 0.7500 0.7500 0.3737; neighbours 6 F at 1.78–1.81 Å
Al ×4 at 0.7500 0.7500 0.0403; neighbours 6 F at 1.78–1.81 Å
Al ×4 at 0.7500 0.7500 0.7069; neighbours 6 F at 1.78–1.81 Å
O ×4 at 0.5000 0.5000 0.3331; neighbours 2 Sr at 2.98–3.01 Å
O ×2 at 0.5000 0.5000 0.0000; neighbours 2 Sr at 3.00 Å
O ×2 at 0.5000 0.0000 0.5000; neighbours 2 Sr at 2.99 Å
F ×8 at 0.5479 0.8304 0.5407; neighbours 1 Al at 1.81 Å, 2 Sr at 2.43–2.50 Å
F ×8 at 0.5494 0.8332 0.2073; neighbours 1 Al at 1.82 Å, 2 Sr at 2.46–2.49 Å
F ×8 at 0.5493 0.8332 0.8739; neighbours 1 Al at 1.82 Å, 2 Sr at 2.46–2.49 Å
F ×8 at 0.4521 0.3304 0.3741; neighbours 1 Al at 1.81 Å, 2 Sr at 2.44–2.50 Å
F ×8 at 0.4520 0.3305 0.0406; neighbours 1 Al at 1.81 Å, 2 Sr at 2.44–2.50 Å
F ×8 at 0.4520 0.3304 0.7072; neighbours 1 Al at 1.81 Å, 2 Sr at 2.44–2.50 Å
F ×8 at 0.3105 0.5523 0.5487; neighbours 4 Sr at 2.49–2.58 Å
F ×8 at 0.3098 0.5520 0.2156; neighbours 4 Sr at 2.49–2.59 Å
F ×8 at 0.3097 0.5520 0.8822; neighbours 4 Sr at 2.49–2.58 Å
F ×8 at 0.6894 0.0523 0.3822; neighbours 4 Sr at 2.49–2.58 Å
F ×8 at 0.6898 0.0524 0.0487; neighbours 4 Sr at 2.48–2.58 Å
F ×8 at 0.6899 0.0525 0.7153; neighbours 4 Sr at 2.47–2.58 Å
F ×8 at 0.8329 0.8350 0.5094; neighbours 1 Al at 1.78 Å, 2 Sr at 2.44–2.52 Å
F ×8 at 0.8355 0.8340 0.1762; neighbours 1 Al at 1.78 Å, 2 Sr at 2.44–2.51 Å
F ×8 at 0.8355 0.8340 0.8428; neighbours 1 Al at 1.78 Å, 2 Sr at 2.44–2.51 Å
F ×8 at 0.6670 0.8349 0.3429; neighbours 1 Al at 1.78 Å, 2 Sr at 2.44–2.51 Å
F ×8 at 0.6669 0.8350 0.0095; neighbours 1 Al at 1.78 Å, 2 Sr at 2.44–2.52 Å
F ×8 at 0.6669 0.8350 0.6761; neighbours 1 Al at 1.78 Å, 2 Sr at 2.44–2.52 Å
F ×8 at 0.8489 0.8323 0.5707; neighbours 1 Al at 1.80 Å, 2 Sr at 2.55–2.59 Å
F ×8 at 0.8516 0.8310 0.2375; neighbours 1 Al at 1.79 Å, 2 Sr at 2.55–2.59 Å
F ×8 at 0.8515 0.8310 0.9041; neighbours 1 Al at 1.80 Å, 2 Sr at 2.55–2.59 Å
F ×8 at 0.6509 0.8323 0.4041; neighbours 1 Al at 1.79 Å, 2 Sr at 2.55–2.59 Å
F ×8 at 0.6508 0.8322 0.0707; neighbours 1 Al at 1.79 Å, 2 Sr at 2.56–2.58 Å
F ×8 at 0.6510 0.8322 0.7373; neighbours 1 Al at 1.80 Å, 2 Sr at 2.56–2.58 Å
Volume 972.4 Å³ per formula unit, formation energy -282.11 eV per formula unit

### SrAlO2F4
Space group P2_1/c (No. 14), 32 atoms in the conventional cell
Cell: a = 5.490 Å, b = 10.306 Å, c = 8.651 Å, β = 110.51 °
Sr ×4 at 0.0952 0.3050 0.5550; neighbours 6 F at 2.38–2.54 Å, 3 O at 2.83–2.97 Å
Al ×4 at 0.8017 0.0245 0.2979; neighbours 4 F at 1.73–1.84 Å, 2 O at 1.88–1.91 Å
O ×4 at 0.1038 0.9651 0.4711; neighbours 1 O at 1.57 Å, 2 Al at 1.88–1.91 Å, 1 Sr at 2.97 Å
O ×4 at 0.5538 0.2610 0.4842; neighbours 2 Sr at 2.83–2.85 Å
F ×4 at 0.4985 0.0979 0.2219; neighbours 1 Al at 1.73 Å, 1 Sr at 2.40 Å
F ×4 at 0.9530 0.1837 0.2976; neighbours 1 Al at 1.84 Å, 2 Sr at 2.43–2.49 Å
F ×4 at 0.6611 0.8690 0.2814; neighbours 1 Al at 1.76 Å, 1 Sr at 2.38 Å
F ×4 at 0.8832 0.9934 0.1194; neighbours 1 Al at 1.78 Å, 2 Sr at 2.49–2.54 Å
Volume 114.6 Å³ per formula unit, formation energy -22.84 eV per formula unit

### Pb5Al3F19
Space group I4/m (No. 87), 108 atoms in the conventional cell
Cell: a = 14.119 Å, c = 7.186 Å
Al ×4 at 0.0000 0.0000 0.2474; neighbours 6 F at 1.78–1.82 Å
Al ×8 at 0.8240 0.3419 0.5000; neighbours 6 F at 1.79–1.82 Å
Pb ×8 at 0.9197 0.2410 0.0000; neighbours 9 F at 2.50–2.91 Å
Pb ×8 at 0.0583 0.2181 0.5000; neighbours 8 F at 2.26–2.76 Å
Pb ×4 at 0.0000 0.5000 0.2500; neighbours 8 F at 2.48–2.73 Å
F ×16 at 0.7486 0.3938 0.6727; neighbours 1 Al at 1.79 Å, 2 Pb at 2.48–2.91 Å
F ×8 at 0.8875 0.4541 0.5000; neighbours 1 Al at 1.82 Å, 3 Pb at 2.48–2.73 Å
F ×8 at 0.2347 0.2437 0.5000; neighbours 1 Al at 1.79 Å, 2 Pb at 2.51 Å
F ×16 at 0.0509 0.8843 0.2534; neighbours 1 Al at 1.79 Å, 2 Pb at 2.57–2.76 Å
F ×8 at 0.1229 0.5774 0.0000; neighbours 4 Pb at 2.26–2.73 Å
F ×16 at 0.0931 0.6990 0.3263; neighbours 1 Al at 1.81 Å, 2 Pb at 2.50–2.74 Å
F ×2 at 0.0000 0.0000 0.0000; neighbours 2 Al at 1.78 Å
F ×2 at 0.0000 0.0000 0.5000; neighbours 2 Al at 1.82 Å
Volume 358.1 Å³ per formula unit, formation energy -82.24 eV per formula unit

### Pb3Al2F12
Space group P2_1/c (No. 14), 68 atoms in the conventional cell
Cell: a = 9.368 Å, b = 9.523 Å, c = 13.658 Å, β = 132.64 °
Al ×4 at 0.7715 0.3621 0.0818; neighbours 6 F at 1.76–1.84 Å
Al ×4 at 0.5540 0.6493 0.8720; neighbours 6 F at 1.77–1.84 Å
Pb ×4 at 0.2123 0.0021 0.0029; neighbours 7 F at 2.38–2.78 Å
Pb ×4 at 0.2676 0.2156 0.2866; neighbours 8 F at 2.42–2.89 Å
Pb ×4 at 0.8441 0.1149 0.3287; neighbours 8 F at 2.25–2.96 Å
F ×4 at 0.7210 0.9662 0.1595; neighbours 3 Pb at 2.25–2.70 Å
F ×4 at 0.0524 0.3676 0.5589; neighbours 3 Pb at 2.38–2.43 Å
F ×4 at 0.3373 0.7647 0.0477; neighbours 1 Al at 1.78 Å, 2 Pb at 2.43–2.77 Å
F ×4 at 0.0655 0.5812 0.9367; neighbours 1 Al at 1.79 Å, 2 Pb at 2.41–2.72 Å
F ×4 at 0.1371 0.5131 0.7930; neighbours 1 Al at 1.76 Å, 1 Pb at 2.53 Å
F ×4 at 0.9390 0.2685 0.7002; neighbours 1 Al at 1.78 Å, 2 Pb at 2.44–2.69 Å
F ×4 at 0.6579 0.0811 0.7829; neighbours 1 Al at 1.77 Å, 1 Pb at 2.42 Å
F ×4 at 0.2993 0.0960 0.6599; neighbours 1 Al at 1.77 Å, 2 Pb at 2.48–2.65 Å
F ×4 at 0.7590 0.7149 0.0331; neighbours 1 Al at 1.79 Å, 3 Pb at 2.64–2.96 Å
F ×4 at 0.5154 0.8221 0.8053; neighbours 1 Al at 1.80 Å, 2 Pb at 2.59–2.67 Å
F ×4 at 0.4004 0.7018 0.9050; neighbours 2 Al at 1.84 Å, 1 Pb at 2.93 Å
F ×4 at 0.4145 0.5182 0.0498; neighbours 2 Al at 1.82 Å, 1 Pb at 2.89 Å
Volume 224.1 Å³ per formula unit, formation energy -52.66 eV per formula unit